Relaxed crystal structures (calculated, machine-learned potential, ±0.05 eV per atom)

PrCo3Ga2
Space group P6/mmm (No. 191), 18 atoms in the conventional cell
Cell: a = 9.053 Å, c = 3.863 Å
Pr ×1 at 0.0000 0.0000 0.0000; neighbours 6 Co at 2.85 Å, 12 Ga at 3.44 Å, 2 Pr at 3.86 Å
Pr ×2 at 0.3333 0.6667 0.5000; neighbours 12 Co at 3.06–3.25 Å, 6 Ga at 3.11 Å, 2 Pr at 3.86 Å
Ga ×6 at 0.6857 0.0000 0.5000; neighbours 6 Co at 2.43–2.56 Å, 2 Ga at 2.85 Å, 4 Pr at 3.11–3.44 Å
Co ×3 at 0.5000 0.0000 0.0000; neighbours 4 Co at 2.50 Å, 4 Ga at 2.56 Å, 4 Pr at 3.25 Å
Co ×6 at 0.1817 0.3635 0.0000; neighbours 4 Ga at 2.43 Å, 4 Co at 2.50–2.85 Å, 3 Pr at 2.85–3.06 Å
Volume 91.4 Å³ per formula unit, formation energy -2.27 eV per formula unit

CoRh2Ga
Space group Fm-3m (No. 225), 16 atoms in the conventional cell
Cell: a = 5.937 Å
Ga ×4 at 0.5000 0.5000 0.0000; neighbours 8 Rh at 2.57 Å, 6 Co at 2.97 Å
Co ×4 at 0.0000 0.5000 0.0000; neighbours 8 Rh at 2.57 Å, 6 Ga at 2.97 Å
Rh ×8 at 0.7500 0.2500 0.7500; neighbours 4 Co at 2.57 Å, 4 Ga at 2.57 Å, 6 Rh at 2.97 Å
Volume 52.3 Å³ per formula unit, formation energy -1.49 eV per formula unit

RuCoGa2
Space group Fm-3m (No. 225), 16 atoms in the conventional cell
Cell: a = 5.879 Å
Ga ×8 at 0.7500 0.7500 0.7500; neighbours 4 Co at 2.55 Å, 4 Ru at 2.55 Å, 6 Ga at 2.94 Å
Co ×4 at 0.0000 0.0000 0.0000; neighbours 8 Ga at 2.55 Å, 6 Ru at 2.94 Å
Ru ×4 at 0.5000 0.5000 0.5000; neighbours 8 Ga at 2.55 Å, 6 Co at 2.94 Å
Volume 50.8 Å³ per formula unit, formation energy -1.40 eV per formula unit

CoGa2S4
Space group I-4 (No. 82), 14 atoms in the conventional cell
Cell: a = 5.259 Å, c = 10.328 Å
Ga ×2 at 0.0000 0.0000 0.0000; neighbours 4 S at 2.28 Å
Ga ×2 at 0.5000 0.0000 0.7500; neighbours 4 S at 2.28 Å
Co ×2 at 0.5000 0.5000 0.0000; neighbours 4 S at 2.31 Å
S ×8 at 0.2401 0.7448 0.8696; neighbours 2 Ga at 2.28 Å, 1 Co at 2.31 Å
Volume 142.8 Å³ per formula unit, formation energy -5.45 eV per formula unit

CoSm3GaS7
Space group P6_3 (No. 173), 24 atoms in the conventional cell
Cell: a = 9.732 Å, c = 6.035 Å
Sm ×6 at 0.3742 0.2250 0.3169; neighbours 8 S at 2.78–3.63 Å
Ga ×2 at 0.3333 0.6667 0.3931; neighbours 4 S at 2.23–2.27 Å
Co ×2 at 0.0000 0.0000 0.0089; neighbours 6 S at 2.47–2.55 Å
S ×6 at 0.5185 0.0895 0.0470; neighbours 1 Ga at 2.27 Å, 3 Sm at 2.79–2.97 Å
S ×2 at 0.3333 0.6667 0.0236; neighbours 1 Ga at 2.23 Å, 3 Sm at 2.79 Å
S ×6 at 0.0972 0.2361 0.2479; neighbours 2 Co at 2.47–2.55 Å, 4 Sm at 2.78–3.63 Å
Volume 247.5 Å³ per formula unit, formation energy -21.18 eV per formula unit

CoTb3GaS7
Space group P6_3 (No. 173), 24 atoms in the conventional cell
Cell: a = 9.564 Å, c = 6.054 Å
Tb ×6 at 0.3749 0.2201 0.3179; neighbours 8 S at 2.74–3.69 Å
Ga ×2 at 0.3333 0.6667 0.3928; neighbours 4 S at 2.23–2.26 Å
Co ×2 at 0.0000 0.0000 0.9996; neighbours 6 S at 2.46–2.54 Å
S ×6 at 0.1025 0.2388 0.2384; neighbours 2 Co at 2.46–2.54 Å, 4 Tb at 2.74–3.69 Å
S ×6 at 0.5203 0.0864 0.0491; neighbours 1 Ga at 2.26 Å, 3 Tb at 2.76–2.98 Å
S ×2 at 0.3333 0.6667 0.0240; neighbours 1 Ga at 2.23 Å, 3 Tb at 2.74 Å
Volume 239.8 Å³ per formula unit, formation energy -21.14 eV per formula unit

Sc3CoGa5
Space group Amm2 (No. 38), 18 atoms in the conventional cell
Cell: a = 4.140 Å, b = 11.746 Å, c = 6.280 Å
Sc ×4 at 0.0000 0.7821 0.6770; neighbours 9 Ga at 2.77–3.02 Å, 6 Sc at 3.23–4.14 Å, 2 Co at 3.29 Å
Sc ×2 at 0.0000 0.5000 0.5128; neighbours 10 Ga at 2.77–3.41 Å, 2 Co at 2.87 Å, 6 Sc at 3.32–4.14 Å
Ga ×4 at 0.5000 0.6544 0.4574; neighbours 1 Co at 2.44 Å, 2 Ga at 2.61 Å, 6 Sc at 2.77–2.90 Å
Ga ×2 at 0.0000 0.5000 0.0073; neighbours 2 Co at 2.39 Å, 4 Ga at 2.70 Å, 4 Sc at 2.77–3.17 Å
Ga ×4 at 0.5000 0.8713 0.3701; neighbours 1 Co at 2.55 Å, 5 Ga at 2.61–3.02 Å, 6 Sc at 3.00–3.41 Å
Co ×2 at 0.5000 0.5000 0.1969; neighbours 6 Ga at 2.39–2.55 Å, 6 Sc at 2.87–3.29 Å
Volume 152.7 Å³ per formula unit, formation energy -5.61 eV per formula unit

ScCo2Ga
Space group Fm-3m (No. 225), 16 atoms in the conventional cell
Cell: a = 5.960 Å
Sc ×4 at 0.5000 0.5000 0.0000; neighbours 8 Co at 2.58 Å, 6 Ga at 2.98 Å, 12 Sc at 4.21 Å
Ga ×4 at 0.0000 0.5000 0.0000; neighbours 8 Co at 2.58 Å, 6 Sc at 2.98 Å
Co ×8 at 0.2500 0.2500 0.7500; neighbours 4 Ga at 2.58 Å, 4 Sc at 2.58 Å, 6 Co at 2.98 Å
Volume 52.9 Å³ per formula unit, formation energy -1.96 eV per formula unit